# Relaxed crystal structures (calculated, ±1.2 kcal/mol per atom)

PuTe3
Space group Cmcm (No. 63), 16 atoms in the conventional cell
Cell: a = 4.321 Å, b = 25.250 Å, c = 4.323 Å
Pu ×4; neighbours 9 Te at 3.19–3.27 Å, 4 Pu at 4.32 Å
Te ×4; neighbours 4 Te at 3.06 Å, 2 Pu at 3.27 Å
Te ×4; neighbours 4 Te at 3.06 Å, 2 Pu at 3.27 Å
Te ×4; neighbours 5 Pu at 3.19–3.22 Å
Volume 117.9 Å³ per formula unit, formation energy -92 kcal/mol

---

TiMn2Ge
Space group Fm-3m (No. 225), 16 atoms in the conventional cell
Cell: a = 5.881 Å
Ti ×4; neighbours 8 Mn at 2.55 Å, 6 Ge at 2.94 Å
Mn ×8; neighbours 4 Ge at 2.55 Å, 4 Ti at 2.55 Å, 6 Mn at 2.94 Å
Ge ×4; neighbours 8 Mn at 2.55 Å, 6 Ti at 2.94 Å
Volume 50.9 Å³ per formula unit, formation energy -31 kcal/mol
Same arrangement of atoms: CrRh2Sn, MgPd2In, CoRh2Ga, MgCo2Si